## Relaxed crystal structures (calculated, from a machine-learned potential, ±0.07 eV per atom)

### U3Ni3Sn4
Space group I-43d (No. 220), 40 atoms in the conventional cell
Cell: a = 9.327 Å
U ×12; neighbours 4 Ni at 2.86 Å, 8 Sn at 3.21–3.24 Å, 8 U at 4.36 Å
Ni ×12; neighbours 4 Sn at 2.60 Å, 4 U at 2.86 Å
Sn ×16; neighbours 3 Ni at 2.60 Å, 6 U at 3.21–3.24 Å
Volume 202.8 Å³ per formula unit, formation energy −4.60 eV per formula unit

### UNi4Sn
Space group F-43m (No. 216), 24 atoms in the conventional cell
Cell: a = 7.014 Å
U ×4; neighbours 12 Ni at 2.91 Å, 4 Sn at 3.04 Å
Ni ×16; neighbours 6 Ni at 2.47 Å, 3 Sn at 2.91 Å, 3 U at 2.91 Å
Sn ×4; neighbours 12 Ni at 2.91 Å, 4 U at 3.04 Å
Volume 86.3 Å³ per formula unit, formation energy −2.06 eV per formula unit

### UNi2Sn
Space group Fm-3m (No. 225), 16 atoms in the conventional cell
Cell: a = 6.452 Å
U ×4; neighbours 8 Ni at 2.79 Å, 6 Sn at 3.23 Å, 12 U at 4.56 Å
Ni ×8; neighbours 4 Sn at 2.79 Å, 4 U at 2.79 Å
Sn ×4; neighbours 8 Ni at 2.79 Å, 6 U at 3.23 Å
Volume 67.1 Å³ per formula unit, formation energy −1.58 eV per formula unit

### UNiSn
Space group F-43m (No. 216), 12 atoms in the conventional cell
Cell: a = 6.725 Å
U ×4; neighbours 4 Sn at 2.91 Å, 4 Ni at 2.91 Å, 12 U at 4.76 Å
Ni ×4; neighbours 4 U at 2.91 Å
Sn ×4; neighbours 4 U at 2.91 Å
Volume 76.0 Å³ per formula unit, formation energy 1.68 eV per formula unit

* * *

## Relaxed crystal structure (±0.05 eV per atom)

### VNi2Sn
Space group Fm-3m (No. 225), 16 atoms in the conventional cell
Cell: a = 6.000 Å
V ×4 at 0.0000 0.0000 0.0000; neighbours 8 Ni at 2.60 Å, 6 Sn at 3.00 Å
Ni ×8 at 0.2500 0.2500 0.2500; neighbours 4 Sn at 2.60 Å, 4 V at 2.60 Å, 6 Ni at 3.00 Å
Sn ×4 at 0.0000 0.5000 0.0000; neighbours 8 Ni at 2.60 Å, 6 V at 3.00 Å
Volume 54.0 Å³ per formula unit, formation energy −0.84 eV per formula unit
Same arrangement of atoms: LiHfAu2, Co2ZnGe, ScAg2In, Hf2TcRu